Bond lengths by coordination number (computed)

bond,neighbours,"average length, median (Å)","average length, middle 80% (Å)",crystals,example
Sr–Te,8,3.46,3.43–3.46,4,SrGa2Te4

Lowest-energy products of mixtures of solids, 0 K

SrTe + In2Te3 = SrIn2Te4   −16 ± 20 kJ/mol
XeF2 + CaF2: no products of lower energy found
10 B2O3 + 30 Ba = 3 BaB6 + 24 BaO + Ba3B2O6   −4640 ± 80 kJ/mol
CeI3 + 3 Rb = Ce + 3 RbI   −344 ± 13 kJ/mol
18 PtTe + 6 Ga2Te3 = 5 PtGa + Ga7Te10 + 13 PtTe2   −598 ± 120 kJ/mol
ErN + Sr: no products of lower energy found

Sr2NiTeO6 polymorphs (±1.5 kcal/mol)

1) I4/m, 121.9 Å³ per formula unit, energy above the lowest 0.1 kcal/mol
   Sr: 12 O at 2.58–3.02 Å
   Ni: 6 O at 2.05–2.08 Å
   Te: 6 O at 1.91 Å
   O: 1 Te at 1.91 Å, 1 Ni at 2.08 Å, 4 Sr at 2.76 Å
   O: 1 Te at 1.91 Å, 1 Ni at 2.05 Å, 4 Sr at 2.58–3.02 Å

2) C2/m, 122.0 Å³ per formula unit, energy above the lowest 0.0 kcal/mol
   Sr: 12 O at 2.51–3.11 Å
   Ni: 6 O at 2.06 Å
   Te: 6 O at 1.91 Å
   O: 1 Te at 1.91 Å, 1 Ni at 2.06 Å, 4 Sr at 2.51–3.11 Å
   O: 1 Te at 1.91 Å, 1 Ni at 2.06 Å, 4 Sr at 2.61–2.97 Å

3) Immm, 142.5 Å³ per formula unit, energy above the lowest 51.7 kcal/mol
   Sr: 8 O at 2.71–2.90 Å
   Ni: 4 O at 1.87 Å
   Te: 6 O at 1.90–1.93 Å
   O: 1 Ni at 1.87 Å, 1 Te at 1.90 Å, 2 Sr at 2.71 Å
   O: 1 Te at 1.93 Å, 4 Sr at 2.72–2.90 Å